Polymorphs of Rb4TiO4 (calculated, machine-learned potential, ±6 kJ/mol)

1) P-1, 188.8 Å³ per formula unit, energy above the lowest 0.0 kJ/mol; a = 6.628 Å, b = 6.683 Å, c = 9.819 Å, α = 72.0 °, β = 79.3 °, γ = 66.2 °
   Rb: 4 to 6 O at 2.73–3.64 Å
   Ti: 4 O at 1.83 Å
   O: 1 Ti at 1.83 Å, 5 to 6 Rb at 2.73–3.64 Å
2) P2_1/c, 189.7 Å³ per formula unit, energy above the lowest 0.9 kJ/mol; a = 10.938 Å, b = 6.817 Å, c = 10.974 Å, β = 112.0 °
   Rb: 5 to 7 O at 2.71–3.73 Å
   Ti: 4 O at 1.81–1.85 Å
   O: 1 Ti at 1.81–1.85 Å, 5 to 6 Rb at 2.71–3.73 Å